Relaxed crystal structure (computed, ±1.2 kcal/mol per atom)

LaPtP
Space group P6_3/mmc (No. 194), 6 atoms in the conventional cell
Cell: a = 4.187 Å, c = 8.177 Å
La ×2 at 0.0000 0.0000 0.5000; neighbours 6 P at 3.17 Å, 6 Pt at 3.17 Å, 8 La at 4.09–4.19 Å
P ×2 at 0.3333 0.6667 0.7500; neighbours 3 Pt at 2.42 Å, 6 La at 3.17 Å
Pt ×2 at 0.6667 0.3333 0.7500; neighbours 3 P at 2.42 Å, 6 La at 3.17 Å
Volume 62.1 Å³ per formula unit, formation energy -98 kcal/mol